Relaxed crystal structures (calculated, ±3 kJ/mol per atom)

Li7CoMn4O12
Space group Cm (No. 8), 48 atoms in the conventional cell
Cell: a = 28.981 Å, b = 2.819 Å, c = 5.051 Å, β = 98.17 °
Li ×2 at 0.0745 0.5000 0.2154; neighbours 5 O at 1.88–2.29 Å
Li ×2 at 0.2527 0.5000 0.7540; neighbours 6 O at 1.99–2.31 Å
Li ×2 at 0.4261 0.5000 0.3007; neighbours 6 O at 1.99–2.34 Å
Li ×2 at 0.0689 0.0000 0.6868; neighbours 5 O at 1.88–2.35 Å
Li ×2 at 0.2525 0.0000 0.2473; neighbours 6 O at 2.02–2.31 Å
Li ×2 at 0.4223 0.0000 0.7777; neighbours 6 O at 1.95–2.22 Å
Li ×2 at 0.0004 0.5000 0.4903; neighbours 6 O at 2.01–2.08 Å
Mn ×2 at 0.0001 0.0000 0.9982; neighbours 6 O at 1.87–1.94 Å, 2 Mn at 2.82 Å
Mn ×2 at 0.1662 0.0000 0.4931; neighbours 6 O at 1.91–1.95 Å, 2 Mn at 2.82 Å
Mn ×2 at 0.3341 0.0000 0.0167; neighbours 6 O at 1.89–2.24 Å, 2 Mn at 2.82 Å
Mn ×2 at 0.3342 0.5000 0.5160; neighbours 6 O at 1.90–2.23 Å, 2 Mn at 2.82 Å
Co ×2 at 0.1669 0.5000 0.9941; neighbours 6 O at 1.91–1.97 Å
O ×2 at 0.0377 0.5000 0.8720; neighbours 4 Li at 1.90–2.07 Å, 2 Mn at 1.94 Å
O ×2 at 0.2024 0.5000 0.3562; neighbours 2 Mn at 1.94 Å, 1 Co at 1.97 Å, 3 Li at 2.15–2.31 Å
O ×2 at 0.3713 0.5000 0.9124; neighbours 3 Mn at 1.89–2.13 Å, 3 Li at 2.22–2.34 Å
O ×2 at 0.0395 0.0000 0.3296; neighbours 5 Li at 1.88–2.05 Å, 1 Mn at 1.89 Å
O ×2 at 0.2019 0.0000 0.8510; neighbours 2 Co at 1.93 Å, 1 Mn at 1.95 Å, 3 Li at 2.14–2.31 Å
O ×2 at 0.3720 0.0000 0.4127; neighbours 3 Mn at 1.90–2.14 Å, 3 Li at 2.18–2.24 Å
O ×2 at 0.1319 0.5000 0.6337; neighbours 2 Mn at 1.92 Å, 1 Co at 1.95 Å, 2 Li at 2.35 Å
O ×2 at 0.2929 0.5000 0.1087; neighbours 3 Mn at 1.95–2.23 Å, 3 Li at 1.99–2.02 Å
O ×2 at 0.4618 0.5000 0.6668; neighbours 1 Mn at 1.87 Å, 5 Li at 1.95–2.08 Å
O ×2 at 0.1334 0.0000 0.1376; neighbours 1 Mn at 1.91 Å, 2 Co at 1.91 Å, 2 Li at 2.29 Å
O ×2 at 0.2930 0.0000 0.6073; neighbours 3 Mn at 1.94–2.24 Å, 3 Li at 2.02–2.04 Å
O ×2 at 0.4633 0.0000 0.1217; neighbours 2 Mn at 1.92 Å, 4 Li at 1.96–2.06 Å
Volume 204.2 Å³ per formula unit, formation energy -4730 kJ/mol

Li9Co5Mn2O16
Space group P1 (No. 1), 32 atoms in the conventional cell
Cell: a = 4.856 Å, b = 5.616 Å, c = 9.472 Å, α = 81.48 °, β = 85.04 °, γ = 90.00 °
Li ×1 at 0.6286 0.9344 0.2523; neighbours 6 O at 2.00–2.12 Å
Li ×1 at 0.3642 0.5644 0.7529; neighbours 6 O at 1.99–2.14 Å
Li ×1 at 0.1196 0.1934 0.2522; neighbours 6 O at 2.03–2.11 Å
Li ×1 at 0.1226 0.6802 0.2502; neighbours 6 O at 2.05–2.11 Å
Li ×1 at 0.8805 0.3195 0.7477; neighbours 6 O at 2.03–2.11 Å
Li ×1 at 0.6358 0.4412 0.2471; neighbours 6 O at 1.99–2.14 Å
Li ×1 at 0.3713 0.0607 0.7477; neighbours 6 O at 2.00–2.12 Å
Li ×1 at 0.8773 0.8051 0.7499; neighbours 6 O at 2.05–2.11 Å
Li ×1 at 0.0000 0.5023 1.0000; neighbours 6 O at 1.99–2.03 Å
Mn ×1 at 0.0000 0.9946 1.0000; neighbours 6 O at 1.87–1.92 Å
Mn ×1 at 0.5000 0.2609 0.0000; neighbours 6 O at 1.85–1.97 Å
Co ×1 at 0.7497 0.6249 0.5001; neighbours 6 O at 1.91 Å
Co ×1 at 0.2500 0.8749 0.5003; neighbours 6 O at 1.91 Å
Co ×1 at 0.7498 0.1248 0.4998; neighbours 6 O at 1.91 Å
Co ×1 at 0.5000 0.7484 1.0000; neighbours 6 O at 1.90–1.95 Å
Co ×1 at 0.2505 0.3748 0.4999; neighbours 6 O at 1.91 Å
O ×1 at 0.8050 0.2081 0.1131; neighbours 2 Mn at 1.90–1.92 Å, 4 Li at 2.01–2.10 Å
O ×1 at 0.5661 0.8479 0.6088; neighbours 3 Co at 1.91 Å, 3 Li at 2.07–2.12 Å
O ×1 at 0.3365 0.4688 0.1149; neighbours 1 Mn at 1.85 Å, 1 Co at 1.90 Å, 4 Li at 1.99–2.09 Å
O ×1 at 0.3103 0.9736 0.1114; neighbours 2 Mn at 1.91–1.97 Å, 1 Co at 1.95 Å, 3 Li at 2.10–2.12 Å
O ×1 at 0.0646 0.5970 0.6098; neighbours 3 Co at 1.92 Å, 3 Li at 2.03–2.06 Å
O ×1 at 0.8101 0.7347 0.1138; neighbours 1 Mn at 1.87 Å, 1 Co at 1.92 Å, 4 Li at 1.99–2.07 Å
O ×1 at 0.5653 0.3474 0.6084; neighbours 3 Co at 1.91 Å, 3 Li at 2.09–2.14 Å
O ×1 at 0.0643 0.0982 0.6087; neighbours 3 Co at 1.91 Å, 3 Li at 2.06–2.11 Å
O ×1 at 0.4347 0.6524 0.3914; neighbours 3 Co at 1.91 Å, 3 Li at 2.07–2.12 Å
O ×1 at 0.1950 0.2646 0.8870; neighbours 2 Mn at 1.90–1.92 Å, 4 Li at 2.01–2.10 Å
O ×1 at 0.9359 0.9018 0.3913; neighbours 3 Co at 1.91 Å, 3 Li at 2.06–2.11 Å
O ×1 at 0.9352 0.4026 0.3902; neighbours 3 Co at 1.92 Å, 3 Li at 2.03–2.06 Å
O ×1 at 0.6897 0.0293 0.8886; neighbours 2 Mn at 1.91–1.97 Å, 1 Co at 1.95 Å, 3 Li at 2.10–2.12 Å
O ×1 at 0.4339 0.1515 0.3914; neighbours 3 Co at 1.91 Å, 3 Li at 2.09–2.14 Å
O ×1 at 0.1899 0.7916 0.8861; neighbours 1 Mn at 1.87 Å, 1 Co at 1.92 Å, 4 Li at 1.99–2.07 Å
O ×1 at 0.6635 0.5262 0.8851; neighbours 1 Mn at 1.85 Å, 1 Co at 1.90 Å, 4 Li at 1.99–2.09 Å
Volume 254.5 Å³ per formula unit, formation energy -5934 kJ/mol

---

Li4Co2MnO7
Space group Cm (No. 8), 56 atoms in the conventional cell
Cell: a = 32.461 Å, b = 2.811 Å, c = 4.962 Å, β = 92.19 °
Li ×2 at 0.0759 0.0000 0.3647; neighbours 6 O at 1.91–2.21 Å
Li ×2 at 0.1509 0.5000 0.2038; neighbours 6 O at 2.00–2.39 Å
Li ×2 at 0.2151 0.0000 0.0665; neighbours 6 O at 1.97–2.15 Å
Li ×2 at 0.2843 0.5000 0.9338; neighbours 6 O at 2.02–2.17 Å
Li ×2 at 0.3545 0.0000 0.7881; neighbours 6 O at 2.02–2.18 Å
Li ×2 at 0.4258 0.5000 0.6397; neighbours 6 O at 2.03–2.13 Å
Li ×2 at 0.5000 0.0000 0.4991; neighbours 6 O at 2.03–2.10 Å
Li ×2 at 0.1467 0.0000 0.7061; neighbours 6 O at 1.96–2.14 Å
Mn ×2 at 0.4994 0.5000 0.0026; neighbours 6 O at 1.91–1.95 Å, 2 Mn at 2.81 Å
Mn ×2 at 0.0748 0.5000 0.8505; neighbours 6 O at 1.74–2.09 Å, 2 Mn at 2.81 Å
Co ×2 at 0.2151 0.5000 0.5762; neighbours 6 O at 1.81–1.97 Å
Co ×2 at 0.2871 0.0000 0.4314; neighbours 6 O at 1.89–1.93 Å
Co ×2 at 0.3576 0.5000 0.2863; neighbours 6 O at 1.90–1.93 Å
Co ×2 at 0.4280 0.0000 0.1412; neighbours 6 O at 1.89–1.95 Å
O ×2 at 0.0327 0.5000 0.1586; neighbours 3 Mn at 1.92–2.09 Å, 3 Li at 2.03–2.21 Å
O ×2 at 0.1036 0.0000 0.0210; neighbours 2 Mn at 1.87 Å, 4 Li at 1.96–2.25 Å
O ×2 at 0.1837 0.5000 0.8698; neighbours 1 Co at 1.81 Å, 5 Li at 1.97–2.00 Å
O ×2 at 0.2506 0.0000 0.7207; neighbours 3 Co at 1.89–1.94 Å, 3 Li at 2.05–2.10 Å
O ×2 at 0.3217 0.5000 0.5806; neighbours 3 Co at 1.90–1.93 Å, 3 Li at 2.02–2.17 Å
O ×2 at 0.3922 0.0000 0.4332; neighbours 3 Co at 1.89–1.92 Å, 3 Li at 2.03–2.18 Å
O ×2 at 0.4626 0.5000 0.2941; neighbours 1 Mn at 1.91 Å, 2 Co at 1.94 Å, 3 Li at 2.10–2.13 Å
O ×2 at 0.1035 0.5000 0.5602; neighbours 1 Mn at 1.74 Å, 5 Li at 1.91–2.39 Å
O ×2 at 0.1846 0.0000 0.4076; neighbours 2 Co at 1.89 Å, 4 Li at 1.96–2.03 Å
O ×2 at 0.2542 0.5000 0.2831; neighbours 3 Co at 1.90–1.97 Å, 3 Li at 2.02–2.15 Å
O ×2 at 0.3243 0.0000 0.1378; neighbours 3 Co at 1.90–1.93 Å, 3 Li at 2.03–2.14 Å
O ×2 at 0.3949 0.5000 0.9927; neighbours 3 Co at 1.90–1.93 Å, 3 Li at 2.05–2.15 Å
O ×2 at 0.4652 0.0000 0.8409; neighbours 2 Mn at 1.95 Å, 1 Co at 1.95 Å, 3 Li at 2.07–2.12 Å
O ×2 at 0.0363 0.0000 0.7096; neighbours 3 Mn at 1.92–1.99 Å, 3 Li at 2.09–2.18 Å
Volume 113.1 Å³ per formula unit, formation energy -2545 kJ/mol

---

Li9Co5Mn2O16
Space group Pm (No. 6), 32 atoms in the conventional cell
Cell: a = 9.414 Å, b = 2.814 Å, c = 9.982 Å, β = 101.07 °
Li ×1 at 0.4964 0.5000 0.2882; neighbours 6 O at 1.91–2.46 Å
Li ×1 at 0.2583 0.0000 0.6055; neighbours 6 O at 1.85–2.26 Å
Li ×1 at 0.0001 0.5000 0.0003; neighbours 6 O at 2.04–2.10 Å
Li ×1 at 0.7503 0.0000 0.3912; neighbours 6 O at 1.91–2.24 Å
Li ×1 at 0.2520 0.0000 0.1383; neighbours 6 O at 1.88–2.17 Å
Li ×1 at 0.0046 0.5000 0.5004; neighbours 6 O at 2.06–2.15 Å
Li ×1 at 0.7479 0.0000 0.8631; neighbours 6 O at 1.89–2.16 Å
Li ×1 at 0.4999 0.5000 0.7119; neighbours 6 O at 1.86–2.46 Å
Li ×1 at 0.4925 0.0000 0.5022; neighbours 6 O at 1.99–2.11 Å
Mn ×1 at 0.7488 0.5000 0.1265; neighbours 6 O at 1.89–1.93 Å, 2 Mn at 2.81 Å
Mn ×1 at 0.2507 0.5000 0.8729; neighbours 6 O at 1.89–1.93 Å, 2 Mn at 2.81 Å
Co ×1 at 0.0002 0.0000 0.2479; neighbours 6 O at 1.87–1.97 Å
Co ×1 at 0.7486 0.5000 0.6229; neighbours 6 O at 1.82–2.00 Å
Co ×1 at 0.4996 0.0000 0.0002; neighbours 6 O at 1.91–1.93 Å
Co ×1 at 0.2513 0.5000 0.3761; neighbours 6 O at 1.86–2.01 Å
Co ×1 at 0.9996 0.0000 0.7519; neighbours 6 O at 1.88–1.96 Å
O ×1 at 0.6296 0.0000 0.1748; neighbours 2 Mn at 1.92 Å, 1 Co at 1.93 Å, 3 Li at 2.24–2.32 Å
O ×1 at 0.3620 0.5000 0.5512; neighbours 5 Li at 1.85–1.99 Å, 1 Co at 1.86 Å
O ×1 at 0.1339 0.0000 0.9285; neighbours 2 Mn at 1.93 Å, 1 Co at 1.96 Å, 3 Li at 2.10–2.17 Å
O ×1 at 0.8788 0.5000 0.2965; neighbours 1 Mn at 1.89 Å, 2 Co at 1.93 Å, 3 Li at 2.15–2.19 Å
O ×1 at 0.3797 0.5000 0.0458; neighbours 1 Mn at 1.91 Å, 2 Co at 1.91 Å, 3 Li at 2.17–2.46 Å
O ×1 at 0.1239 0.0000 0.4189; neighbours 3 Co at 1.87–1.95 Å, 3 Li at 2.04–2.06 Å
O ×1 at 0.8848 0.5000 0.8032; neighbours 3 Co at 1.90–2.00 Å, 3 Li at 2.06–2.07 Å
O ×1 at 0.6404 0.0000 0.6822; neighbours 4 Li at 1.89–2.05 Å, 2 Co at 1.90 Å
O ×1 at 0.3610 0.0000 0.3176; neighbours 4 Li at 1.88–2.01 Å, 2 Co at 1.90 Å
O ×1 at 0.1200 0.5000 0.7036; neighbours 1 Mn at 1.89 Å, 2 Co at 1.93 Å, 3 Li at 2.11–2.26 Å
O ×1 at 0.8650 0.0000 0.0706; neighbours 2 Mn at 1.93 Å, 1 Co at 1.97 Å, 3 Li at 2.10–2.15 Å
O ×1 at 0.6407 0.5000 0.4513; neighbours 1 Co at 1.82 Å, 5 Li at 1.91–2.11 Å
O ×1 at 0.1137 0.5000 0.1956; neighbours 3 Co at 1.90–2.01 Å, 3 Li at 2.04–2.07 Å
O ×1 at 0.8756 0.0000 0.5807; neighbours 3 Co at 1.88–1.94 Å, 3 Li at 2.03–2.11 Å
O ×1 at 0.6195 0.5000 0.9541; neighbours 1 Mn at 1.91 Å, 2 Co at 1.91 Å, 3 Li at 2.16–2.46 Å
O ×1 at 0.3704 0.0000 0.8258; neighbours 2 Mn at 1.92 Å, 1 Co at 1.92 Å, 3 Li at 2.25–2.30 Å
Volume 259.5 Å³ per formula unit, formation energy -5686 kJ/mol

---

Li9Co5Mn2O16
Space group P1 (No. 1), 32 atoms in the conventional cell
Cell: a = 2.824 Å, b = 7.521 Å, c = 12.443 Å, α = 88.48 °, β = 89.92 °, γ = 80.31 °
Li ×1 at 0.1989 0.6203 0.0702; neighbours 6 O at 2.04–2.14 Å
Li ×1 at 0.9333 0.1283 0.3162; neighbours 6 O at 1.94–2.16 Å
Li ×1 at 0.7063 0.6081 0.5633; neighbours 6 O at 1.90–2.26 Å
Li ×1 at 0.7951 0.3651 0.9332; neighbours 6 O at 1.96–2.21 Å
Li ×1 at 0.5725 0.8738 0.1978; neighbours 6 O at 1.98–2.24 Å
Li ×1 at 0.3176 0.3742 0.4532; neighbours 6 O at 1.94–2.27 Å
Li ×1 at 0.4041 0.1427 0.7841; neighbours 6 O at 1.92–2.45 Å
Li ×1 at 0.0528 0.8778 0.6756; neighbours 6 O at 1.94–2.23 Å
Li ×1 at 0.8719 0.2600 0.6199; neighbours 6 O at 1.97–2.13 Å
Mn ×1 at 0.9964 0.0051 0.0027; neighbours 6 O at 1.87–2.12 Å
Mn ×1 at 0.6495 0.7438 0.8727; neighbours 6 O at 1.86–1.95 Å
Co ×1 at 0.7437 0.5011 0.2530; neighbours 6 O at 1.90–1.93 Å
Co ×1 at 0.5059 0.0046 0.5018; neighbours 6 O at 1.78–1.96 Å
Co ×1 at 0.2572 0.4925 0.7460; neighbours 6 O at 1.83–2.04 Å
Co ×1 at 0.3551 0.2544 0.1288; neighbours 6 O at 1.89–1.95 Å
Co ×1 at 0.1251 0.7504 0.3763; neighbours 6 O at 1.89–1.92 Å
O ×1 at 0.6361 0.8141 0.0226; neighbours 3 Mn at 1.91–2.12 Å, 3 Li at 2.04–2.24 Å
O ×1 at 0.3225 0.3295 0.2731; neighbours 3 Co at 1.89–1.92 Å, 3 Li at 2.07–2.27 Å
O ×1 at 0.0869 0.8298 0.5192; neighbours 3 Co at 1.89–1.93 Å, 3 Li at 1.99–2.26 Å
O ×1 at 0.2240 0.5767 0.9010; neighbours 2 Mn at 1.90 Å, 1 Co at 2.04 Å, 3 Li at 2.10–2.19 Å
O ×1 at 0.9357 0.0796 0.1531; neighbours 2 Co at 1.93 Å, 1 Mn at 1.97 Å, 3 Li at 2.06–2.23 Å
O ×1 at 0.7041 0.5781 0.3973; neighbours 3 Co at 1.90–1.92 Å, 3 Li at 2.08–2.21 Å
O ×1 at 0.8284 0.3294 0.7774; neighbours 2 Co at 1.89 Å, 4 Li at 1.96–2.04 Å
O ×1 at 0.4742 0.0503 0.6418; neighbours 1 Co at 1.78 Å, 5 Li at 1.92–2.13 Å
O ×1 at 0.7791 0.4247 0.1064; neighbours 3 Co at 1.91–1.93 Å, 3 Li at 2.05–2.21 Å
O ×1 at 0.5459 0.9223 0.3535; neighbours 3 Co at 1.91–1.96 Å, 3 Li at 1.98–2.16 Å
O ×1 at 0.2804 0.4464 0.6020; neighbours 1 Co at 1.83 Å, 5 Li at 1.90–2.00 Å
O ×1 at 0.3629 0.1868 0.9789; neighbours 2 Mn at 1.87–2.08 Å, 1 Co at 1.95 Å, 3 Li at 1.98–2.45 Å
O ×1 at 0.1658 0.6742 0.2297; neighbours 3 Co at 1.92 Å, 3 Li at 2.04–2.08 Å
O ×1 at 0.9212 0.1661 0.4697; neighbours 2 Co at 1.86–1.91 Å, 4 Li at 1.94–2.12 Å
O ×1 at 0.0711 0.9160 0.8488; neighbours 3 Mn at 1.92–2.04 Å, 3 Li at 2.18–2.44 Å
O ×1 at 0.6765 0.6738 0.7307; neighbours 1 Mn at 1.86 Å, 2 Co at 1.95 Å, 3 Li at 2.11–2.23 Å
Volume 260.4 Å³ per formula unit, formation energy -5687 kJ/mol